Crystal structures (calculated, from a machine-learned potential, ±5 kJ/mol per atom)

Mg3Sn
Space group P-6m2 (No. 187), 4 atoms in the conventional cell
Cell: a = 3.288 Å, c = 10.000 Å
Mg ×1 at 0.0000 0.0000 0.5000; neighbours 12 Mg at 3.16–3.29 Å
Mg ×2 at 0.3333 0.6667 0.2474; neighbours 3 Sn at 3.12 Å, 9 Mg at 3.16–3.29 Å
Sn ×1 at 0.0000 0.0000 0.0000; neighbours 6 Mg at 3.12 Å, 6 Sn at 3.29 Å
Volume 93.7 Å³ per formula unit, formation energy −10 kJ/mol

---

MgSn
Space group Pmmn (No. 59), 4 atoms in the conventional cell, origin choice 2
Cell: a = 3.505 Å, b = 5.568 Å, c = 4.886 Å
Mg ×2 at 0.7500 0.7500 0.8980; neighbours 6 Sn at 3.00–3.14 Å, 6 Mg at 3.44–3.50 Å
Sn ×2 at 0.2500 0.7500 0.3998; neighbours 6 Mg at 3.00–3.14 Å, 4 Sn at 3.43 Å
Volume 47.7 Å³ per formula unit, formation energy −17 kJ/mol

---

Mg3Sn
Space group Fm-3m (No. 225), 16 atoms in the conventional cell
Cell: a = 7.142 Å
Mg ×4 at 0.0000 0.5000 0.5000; neighbours 8 Mg at 3.09 Å
Mg ×8 at 0.7500 0.7500 0.7500; neighbours 4 Mg at 3.09 Å, 4 Sn at 3.09 Å
Sn ×4 at 0.5000 0.5000 0.5000; neighbours 8 Mg at 3.09 Å
Volume 91.1 Å³ per formula unit, formation energy −20 kJ/mol

---

Mg2Sn
Space group Cmcm (No. 63), 12 atoms in the conventional cell
Cell: a = 9.342 Å, b = 5.498 Å, c = 5.385 Å
Mg ×8 at 0.3355 0.1867 0.7500; neighbours 7 Mg at 3.07–3.39 Å, 5 Sn at 3.13–3.17 Å
Sn ×4 at 0.5000 0.6914 0.7500; neighbours 10 Mg at 3.13–3.17 Å, 2 Sn at 3.42 Å
Volume 69.2 Å³ per formula unit, formation energy −22 kJ/mol

---

Mg2Sn
Space group P-6m2 (No. 187), 6 atoms in the conventional cell
Cell: a = 3.335 Å, c = 14.708 Å
Mg ×1 at 0.6667 0.3333 0.5000; neighbours 12 Mg at 3.16–3.33 Å
Mg ×2 at 0.0000 0.0000 0.3295; neighbours 3 Sn at 3.11 Å, 9 Mg at 3.16–3.33 Å
Mg ×1 at 0.0000 0.0000 0.0000; neighbours 6 Sn at 3.08 Å, 6 Mg at 3.33 Å
Sn ×2 at 0.6667 0.3333 0.1637; neighbours 6 Mg at 3.08–3.11 Å, 6 Sn at 3.33 Å
Volume 70.8 Å³ per formula unit, formation energy −12 kJ/mol

---

MgSn2
Space group C2/m (No. 12), 12 atoms in the conventional cell
Cell: a = 13.550 Å, b = 3.383 Å, c = 6.501 Å, β = 100.74 °
Mg ×4 at 0.8397 0.5000 0.6744; neighbours 8 Sn at 3.08–3.34 Å, 4 Mg at 3.38–3.44 Å
Sn ×4 at 0.1756 0.5000 0.8190; neighbours 4 Mg at 3.08–3.34 Å, 8 Sn at 3.27–3.38 Å
Sn ×2 at 0.0000 0.0000 0.5000; neighbours 4 Mg at 3.13 Å, 8 Sn at 3.25–3.38 Å
Sn ×2 at 0.0000 0.0000 0.0000; neighbours 4 Mg at 3.22 Å, 8 Sn at 3.25–3.38 Å
Volume 73.2 Å³ per formula unit, formation energy −12 kJ/mol